Relaxed crystal structures (computed, ±0.03 eV per atom)

### Li2V2F7
Space group Imma (No. 74), 44 atoms in the conventional cell
Cell: a = 7.456 Å, b = 10.169 Å, c = 6.822 Å
Li ×4 at 0.2500 0.7500 0.2500
Li ×4 at 0.0000 0.5000 0.5000; neighbours 2 F at 1.85 Å
V ×4 at 0.7500 0.2500 0.2500; neighbours 6 F at 1.90–1.94 Å
V ×4 at 0.0000 0.5000 0.0000; neighbours 6 F at 2.06 Å
F ×4 at 0.0000 0.7500 0.6735; neighbours 2 V at 1.94 Å
F ×8 at 0.0000 0.9065 0.2678; neighbours 1 Li at 1.85 Å, 1 V at 2.06 Å
F ×16 at 0.7852 0.6221 0.9491; neighbours 2 V at 1.90–2.06 Å
Volume 129.3 Å³ per formula unit, formation energy -33.37 eV per formula unit

---

### LiV2F7
Space group C2/c (No. 15), 40 atoms in the conventional cell
Cell: a = 17.011 Å, b = 4.762 Å, c = 5.473 Å, β = 91.90 °
Li ×4 at 0.2500 0.2500 0.0000; neighbours 6 F at 2.00–2.07 Å
V ×8 at 0.3942 0.7554 0.2053; neighbours 6 F at 1.87–2.00 Å
F ×8 at 0.4266 0.9338 0.9021; neighbours 2 V at 1.90–1.96 Å
F ×8 at 0.3603 0.4353 0.0110; neighbours 2 V at 1.94–2.00 Å, 1 Li at 2.07 Å
F ×8 at 0.2933 0.0902 0.6937; neighbours 1 V at 1.87 Å, 2 Li at 2.00–2.06 Å
F ×4 at 0.0000 0.1086 0.2500; neighbours 2 V at 1.94 Å
Volume 110.8 Å³ per formula unit, formation energy -31.76 eV per formula unit

---

### LiVF5
Space group Pna2_1 (No. 33), 28 atoms in the conventional cell
Cell: a = 7.085 Å, b = 4.928 Å, c = 10.043 Å
Li ×4 at 0.6316 0.2698 0.0114; neighbours 4 F at 1.82–2.10 Å
V ×4 at 0.5864 0.7364 0.2456; neighbours 6 F at 1.73–1.95 Å
F ×4 at 0.5502 0.5905 0.0810; neighbours 1 V at 1.82 Å, 1 Li at 1.82 Å
F ×4 at 0.4848 0.4517 0.3158; neighbours 1 V at 1.73 Å
F ×4 at 0.6647 0.0996 0.7482; neighbours 2 V at 1.89–1.95 Å
F ×4 at 0.6581 0.0459 0.1689; neighbours 1 V at 1.78 Å, 1 Li at 1.94 Å
F ×4 at 0.6230 0.8516 0.4233; neighbours 1 V at 1.89 Å, 2 Li at 1.99–2.10 Å
Volume 87.7 Å³ per formula unit, formation energy -20.68 eV per formula unit

---

### LiVF6
Space group Pc (No. 7), 64 atoms in the conventional cell
Cell: a = 8.902 Å, b = 8.295 Å, c = 15.005 Å, β = 125.07 °
Li ×2 at 0.0249 0.3522 0.1367; neighbours 4 F at 1.83–1.91 Å
Li ×2 at 0.7321 0.6632 0.8601; neighbours 4 F at 1.84 Å
Li ×2 at 0.9717 0.8659 0.3642; neighbours 4 F at 1.84–1.90 Å
Li ×2 at 0.5201 0.9710 0.9914; neighbours 4 F at 1.84–1.86 Å
V ×2 at 0.1447 0.2704 0.3905; neighbours 6 F at 1.71–1.82 Å
V ×2 at 0.8836 0.7305 0.1272; neighbours 6 F at 1.73–1.81 Å
V ×2 at 0.3644 0.7751 0.6155; neighbours 6 F at 1.73–1.80 Å
V ×2 at 0.6112 0.2680 0.8692; neighbours 6 F at 1.70–1.84 Å
F ×2 at 0.3208 0.1579 0.3941; neighbours 1 V at 1.80 Å, 1 Li at 1.86 Å
F ×2 at 0.9959 0.8785 0.1051; neighbours 1 V at 1.73 Å
F ×2 at 0.4532 0.8692 0.5473; neighbours 1 V at 1.79 Å, 1 Li at 1.84 Å
F ×2 at 0.7351 0.1746 0.8204; neighbours 1 V at 1.81 Å, 1 Li at 1.84 Å
F ×2 at 0.2266 0.4515 0.3803; neighbours 1 V at 1.71 Å
F ×2 at 0.0376 0.5823 0.1372; neighbours 1 V at 1.78 Å, 1 Li at 1.91 Å
F ×2 at 0.8379 0.2986 0.9972; neighbours 1 Li at 1.83 Å, 1 V at 1.84 Å
F ×2 at 0.5795 0.7998 0.7457; neighbours 1 V at 1.80 Å, 1 Li at 1.84 Å
F ×2 at 0.6370 0.4569 0.8228; neighbours 1 V at 1.78 Å, 1 Li at 1.85 Å
F ×2 at 0.4371 0.5890 0.6022; neighbours 1 V at 1.73 Å
F ×2 at 0.0078 0.2577 0.2428; neighbours 1 V at 1.82 Å, 1 Li at 1.86 Å
F ×2 at 0.7318 0.7018 0.9813; neighbours 1 V at 1.81 Å, 1 Li at 1.85 Å
F ×2 at 0.2765 0.2712 0.5300; neighbours 1 V at 1.71 Å
F ×2 at 0.0231 0.7719 0.2692; neighbours 1 V at 1.78 Å, 1 Li at 1.90 Å
F ×2 at 0.6036 0.0733 0.9188; neighbours 1 V at 1.80 Å, 1 Li at 1.84 Å
F ×2 at 0.2957 0.9631 0.6295; neighbours 1 V at 1.73 Å
F ×2 at 0.4041 0.2367 0.7487; neighbours 1 V at 1.70 Å
F ×2 at 0.1476 0.7484 0.4870; neighbours 1 V at 1.79 Å, 1 Li at 1.87 Å
F ×2 at 0.0404 0.0793 0.3863; neighbours 1 V at 1.82 Å, 1 Li at 1.84 Å
F ×2 at 0.7191 0.8734 0.1130; neighbours 1 V at 1.80 Å, 1 Li at 1.85 Å
F ×2 at 0.9588 0.3664 0.3839; neighbours 1 V at 1.79 Å, 1 Li at 1.85 Å
F ×2 at 0.7714 0.5763 0.1457; neighbours 1 V at 1.74 Å
F ×2 at 0.2670 0.6849 0.6801; neighbours 1 V at 1.79 Å, 1 Li at 1.88 Å
F ×2 at 0.5184 0.3579 0.9302; neighbours 1 V at 1.72 Å
Volume 113.4 Å³ per formula unit, formation energy -22.05 eV per formula unit

---

### LiVF6
Space group Cmc2_1 (No. 36), 32 atoms in the conventional cell
Cell: a = 5.271 Å, b = 8.703 Å, c = 8.503 Å
Li ×4 at 0.0000 0.0517 0.5262; neighbours 5 F at 1.90–1.97 Å
V ×4 at 0.0000 0.6130 0.2435; neighbours 6 F at 1.72–1.81 Å
F ×8 at 0.7400 0.0935 0.0977; neighbours 1 V at 1.78 Å, 1 Li at 1.96 Å
F ×4 at 0.0000 0.5826 0.7728; neighbours 1 V at 1.72 Å
F ×8 at 0.7377 0.1398 0.3887; neighbours 1 V at 1.77 Å, 1 Li at 1.97 Å
F ×4 at 0.0000 0.8170 0.2046; neighbours 1 V at 1.81 Å, 1 Li at 1.90 Å
Volume 97.5 Å³ per formula unit, formation energy -22.20 eV per formula unit

---

### LiVF4
Space group C2/m (No. 12), 24 atoms in the conventional cell
Cell: a = 12.274 Å, b = 3.915 Å, c = 6.463 Å, β = 107.73 °
Li ×4 at 0.8041 0.0000 0.7033; neighbours 6 F at 1.83–2.24 Å
V ×4 at 0.8888 0.0000 0.2937; neighbours 6 F at 1.82–2.05 Å
F ×4 at 0.9444 0.0000 0.6261; neighbours 1 Li at 1.93 Å, 2 V at 1.95–2.05 Å
F ×4 at 0.8565 0.0000 0.0002; neighbours 1 V at 1.82 Å, 1 Li at 1.83 Å
F ×4 at 0.7553 0.5000 0.6581; neighbours 1 V at 1.89 Å, 3 Li at 2.04–2.22 Å
F ×4 at 0.8791 0.5000 0.3042; neighbours 2 V at 1.96 Å, 1 Li at 2.24 Å
Volume 73.9 Å³ per formula unit, formation energy -18.93 eV per formula unit

---

### Li3VF8
Space group C2/m (No. 12), 24 atoms in the conventional cell
Cell: a = 6.698 Å, b = 9.380 Å, c = 5.307 Å, β = 119.46 °
Li ×4 at 0.2500 0.2500 0.0000; neighbours 2 F at 1.76 Å
Li ×2 at 0.0000 0.5000 0.0000; neighbours 6 F at 1.79–2.33 Å
V ×2 at 0.5000 0.5000 0.5000; neighbours 6 F at 1.76–1.80 Å
F ×4 at 0.3429 0.5000 0.1100; neighbours 1 V at 1.80 Å, 1 Li at 2.07 Å
F ×4 at 0.0000 0.1881 0.5000; neighbours 1 V at 1.76 Å
F ×4 at 0.2379 0.5000 0.5004; neighbours 1 V at 1.76 Å, 1 Li at 2.33 Å
F ×4 at 0.0000 0.3089 0.0000; neighbours 3 Li at 1.76–1.79 Å
Volume 145.2 Å³ per formula unit, formation energy -33.99 eV per formula unit

---

### LiVF3
Space group P6_3/mmc (No. 194), 10 atoms in the conventional cell
Cell: a = 5.726 Å, c = 5.643 Å
Li ×2 at 0.3333 0.6667 0.2500; neighbours 3 F at 1.78 Å
V ×2 at 0.0000 0.0000 0.0000; neighbours 6 F at 2.08 Å, 2 V at 2.82 Å
F ×6 at 0.1540 0.8460 0.2500; neighbours 1 Li at 1.78 Å, 2 V at 2.08 Å
Volume 80.1 Å³ per formula unit, formation energy -14.60 eV per formula unit